Crystal structure (computed, ±0.7 kcal/mol per atom)

### K3Nb3B2O12
Space group P31m (No. 157), 20 atoms in the conventional cell
Cell: a = 8.746 Å, c = 3.961 Å
K ×3 at 0.4039 0.0000 0.5103
Nb ×3 at 0.7538 0.0000 0.0346
B ×2 at 0.6667 0.3333 0.9893
O ×6 at 0.1859 0.6827 0.9883
O ×3 at 0.7401 0.0000 0.4918
O ×3 at 0.1813 0.0000 0.9942
Volume 262.4 Å³ per formula unit, formation energy -1271 kcal/mol
Same arrangement of atoms: Ba3Ti3B2O12